Relaxed crystal structures (calculated, from a machine-learned potential, ±0.07 eV per atom)

ScCuSi
Space group P-62m (No. 189), 9 atoms in the conventional cell
Cell: a = 6.381 Å, c = 3.927 Å
Sc ×3 at 0.4309 0.4309 0.0000; neighbours 5 Si at 2.73–2.75 Å, 6 Cu at 2.86–3.09 Å, 6 Sc at 3.28–3.93 Å
Cu ×3 at 0.0000 0.2422 0.5000; neighbours 4 Si at 2.47–2.50 Å, 2 Cu at 2.68 Å, 6 Sc at 2.86–3.09 Å
Si ×2 at 0.6667 0.3333 0.5000; neighbours 3 Cu at 2.47 Å, 6 Sc at 2.73 Å
Si ×1 at 0.0000 0.0000 0.0000; neighbours 6 Cu at 2.50 Å, 3 Sc at 2.75 Å
Volume 46.2 Å³ per formula unit, formation energy -2.03 eV per formula unit

NpNiGa5
Space group P4/mmm (No. 123), 7 atoms in the conventional cell
Cell: a = 4.208 Å, c = 6.763 Å
Np ×1 at 0.5000 0.5000 0.0000; neighbours 12 Ga at 2.95–2.98 Å, 2 Ni at 3.38 Å, 4 Np at 4.21 Å
Ga ×4 at 0.5000 0.0000 0.3063; neighbours 2 Ni at 2.48 Å, 7 Ga at 2.62–2.98 Å, 2 Np at 2.95 Å
Ga ×1 at 0.0000 0.0000 0.0000; neighbours 8 Ga at 2.95 Å, 4 Np at 2.98 Å
Ni ×1 at 0.5000 0.5000 0.5000; neighbours 8 Ga at 2.48 Å, 2 Np at 3.38 Å
Volume 119.7 Å³ per formula unit, formation energy -3.27 eV per formula unit

ZrVSi
Space group P4/nmm (No. 129), 6 atoms in the conventional cell, origin choice 2
Cell: a = 3.680 Å, c = 7.191 Å
Zr ×2 at 0.7500 0.7500 0.6405; neighbours 5 Si at 2.73–2.83 Å, 4 V at 3.17 Å, 8 Zr at 3.29–3.68 Å
V ×2 at 0.7500 0.2500 0.0000; neighbours 4 Si at 2.56 Å, 8 V at 2.60–3.68 Å, 4 Zr at 3.17 Å
Si ×2 at 0.7500 0.7500 0.2465; neighbours 4 V at 2.56 Å, 5 Zr at 2.73–2.83 Å
Volume 48.7 Å³ per formula unit, formation energy -2.38 eV per formula unit

Na4Ca4Ti4Si4O22F3
Space group P-1 (No. 2), 82 atoms in the conventional cell
Cell: a = 7.140 Å, b = 7.145 Å, c = 20.493 Å, α = 85.13 °, β = 85.00 °, γ = 89.98 °
Na ×2 at 0.6841 0.5537 0.3051; neighbours 2 F at 2.14–2.18 Å, 6 O at 2.54–2.83 Å
Na ×2 at 0.4333 0.3256 0.1966; neighbours 2 F at 2.15–2.18 Å, 6 O at 2.44–2.81 Å
Na ×2 at 0.9459 0.3204 0.1942; neighbours 2 F at 2.13–2.17 Å, 6 O at 2.49–2.79 Å
Na ×2 at 0.6859 0.0463 0.3059; neighbours 2 F at 2.14–2.18 Å, 6 O at 2.53–2.85 Å
Ca ×2 at 0.8965 0.7645 0.4372; neighbours 1 F at 2.25 Å, 5 O at 2.26–2.45 Å
Ca ×2 at 0.2262 0.1064 0.0642; neighbours 1 F at 2.25 Å, 5 O at 2.29–2.51 Å
Ca ×2 at 0.3955 0.7643 0.4309; neighbours 1 F at 2.22 Å, 5 O at 2.26–2.49 Å
Ca ×2 at 0.2246 0.6095 0.0678; neighbours 1 F at 2.23 Å, 5 O at 2.30–2.48 Å
Ti ×2 at 0.1626 0.5247 0.3197; neighbours 6 O at 1.75–2.09 Å
Ti ×2 at 0.4622 0.8332 0.1792; neighbours 6 O at 1.75–2.06 Å
Ti ×2 at 0.9612 0.8336 0.1776; neighbours 6 O at 1.80–2.13 Å
Ti ×2 at 0.1639 0.0302 0.3243; neighbours 6 O at 1.80–2.04 Å
Si ×2 at 0.7225 0.5761 0.0833; neighbours 4 O at 1.60–1.64 Å
Si ×2 at 0.4289 0.2721 0.4137; neighbours 4 O at 1.60–1.64 Å
Si ×2 at 0.8664 0.2706 0.4191; neighbours 4 O at 1.59–1.63 Å
Si ×2 at 0.7227 0.1353 0.0829; neighbours 4 O at 1.59–1.64 Å
O ×2 at 0.9586 0.4715 0.3883; neighbours 1 Si at 1.63 Å, 1 Ti at 1.95 Å, 1 Ca at 2.42 Å, 1 Na at 2.74 Å
O ×2 at 0.5220 0.0431 0.1134; neighbours 1 Si at 1.63 Å, 1 Ti at 1.95 Å, 1 Ca at 2.44 Å, 1 Na at 2.79 Å
O ×2 at 0.8642 0.2504 0.4971; neighbours 1 Si at 1.59 Å, 2 Ca at 2.26 Å
O ×2 at 0.7586 0.1279 0.0053; neighbours 1 Si at 1.59 Å, 2 Ca at 2.29 Å
O ×2 at 0.3607 0.4710 0.3778; neighbours 1 Si at 1.64 Å, 1 Ti at 1.94 Å, 1 Ca at 2.46 Å, 1 Na at 2.67 Å
O ×2 at 0.5220 0.6532 0.1141; neighbours 1 Si at 1.63 Å, 1 Ti at 1.95 Å, 1 Ca at 2.43 Å, 1 Na at 2.81 Å
O ×2 at 0.0103 0.9718 0.2528; neighbours 2 Ti at 1.95–1.98 Å, 2 Na at 2.55–2.73 Å
O ×2 at 0.1626 0.7887 0.3568; neighbours 2 Ti at 1.80–2.09 Å, 2 Ca at 2.35–2.40 Å
O ×2 at 0.2013 0.8416 0.1429; neighbours 2 Ti at 1.80–2.06 Å, 2 Ca at 2.35–2.38 Å
O ×2 at 0.2444 0.3785 0.9945; neighbours 1 Si at 1.60 Å, 2 Ca at 2.31 Å
O ×2 at 0.6224 0.7447 0.5085; neighbours 1 Si at 1.60 Å, 2 Ca at 2.34–2.36 Å
O ×2 at 0.3482 0.6245 0.2440; neighbours 2 Ti at 2.03 Å, 2 Na at 2.47–2.83 Å
O ×2 at 0.7108 0.3506 0.1031; neighbours 2 Si at 1.63 Å, 2 Na at 2.61–2.63 Å
O ×2 at 0.6551 0.2770 0.3952; neighbours 2 Si at 1.63 Å, 2 Na at 2.56–2.58 Å
O ×2 at 0.0086 0.6514 0.2524; neighbours 2 Ti at 1.98–2.00 Å, 2 Na at 2.54–2.79 Å
O ×2 at 0.3457 0.0096 0.2447; neighbours 2 Ti at 2.01–2.04 Å, 2 Na at 2.44–2.85 Å
O ×2 at 0.1441 0.3049 0.2887; neighbours 2 Ti at 1.75–2.04 Å, 2 Na at 2.49–2.67 Å
O ×2 at 0.6747 0.8245 0.2161; neighbours 2 Ti at 1.75–2.13 Å, 2 Na at 2.53 Å
O ×2 at 0.9015 0.6439 0.1204; neighbours 1 Si at 1.64 Å, 1 Ti at 1.94 Å, 1 Ca at 2.48 Å, 1 Na at 2.69 Å
O ×2 at 0.3613 0.0890 0.3788; neighbours 1 Si at 1.64 Å, 1 Ti at 1.94 Å, 1 Ca at 2.49 Å, 1 Na at 2.68 Å
O ×2 at 0.9576 0.0852 0.3877; neighbours 1 Si at 1.63 Å, 1 Ti at 1.94 Å, 1 Ca at 2.45 Å, 1 Na at 2.70 Å
O ×2 at 0.9013 0.0488 0.1202; neighbours 1 Si at 1.64 Å, 1 Ti at 1.93 Å, 1 Ca at 2.51 Å, 1 Na at 2.60 Å
F ×2 at 0.6792 0.3130 0.2501; neighbours 4 Na at 2.13 Å
F ×2 at 0.2073 0.3396 0.1315; neighbours 2 Na at 2.17 Å, 2 Ca at 2.23–2.25 Å
F ×2 at 0.6666 0.7832 0.3688; neighbours 2 Na at 2.18 Å, 2 Ca at 2.22–2.25 Å
Volume 518.8 Å³ per formula unit, formation energy -125.38 eV per formula unit

Sr3Rh2O7
Space group Ccce (No. 68), 48 atoms in the conventional cell, origin choice 2
Cell: a = 5.436 Å, b = 20.837 Å, c = 5.436 Å
Sr ×8 at 0.0000 0.0631 0.2500; neighbours 9 O at 2.41–3.00 Å
Sr ×4 at 0.0000 0.2500 0.2500; neighbours 12 O at 2.52–3.08 Å
Rh ×8 at 0.0000 0.1527 0.7500; neighbours 6 O at 1.97–2.03 Å
O ×8 at 0.0000 0.0559 0.7500; neighbours 1 Rh at 2.02 Å, 5 Sr at 2.48–2.72 Å
O ×16 at 0.1964 0.8465 0.9464; neighbours 2 Rh at 1.97 Å, 4 Sr at 2.41–3.08 Å
O ×4 at 0.0000 0.2500 0.7500; neighbours 2 Rh at 2.03 Å, 4 Sr at 2.72 Å
Volume 153.9 Å³ per formula unit, formation energy -24.37 eV per formula unit

Li5B7S13
Space group Cc (No. 9), 200 atoms in the conventional cell
Cell: a = 17.137 Å, b = 21.945 Å, c = 12.128 Å, β = 134.68 °
Li ×4 at 0.1855 0.1477 0.2750; neighbours 5 S at 2.44–2.75 Å
Li ×4 at 0.4874 0.4791 0.5481; neighbours 4 S at 2.50–2.65 Å
Li ×4 at 0.8971 0.2215 0.8666; neighbours 6 S at 2.54–2.91 Å
Li ×4 at 0.6745 0.1123 0.5908; neighbours 5 S at 2.46–2.66 Å
Li ×4 at 0.2283 0.0278 0.0842; neighbours 5 S at 2.53–2.86 Å
Li ×4 at 0.6943 0.2552 0.4178; neighbours 4 S at 2.43–2.65 Å
Li ×4 at 0.7366 0.0344 0.3862; neighbours 4 S at 2.43–2.74 Å
Li ×4 at 0.3396 0.1119 0.9274; neighbours 5 S at 2.44–2.76 Å
Li ×4 at 0.0968 0.2130 0.5742; neighbours 4 S at 2.39–2.72 Å
Li ×4 at 0.8473 0.1299 0.2690; neighbours 5 S at 2.47–2.77 Å
B ×4 at 0.2215 0.4719 0.5808; neighbours 4 S at 1.91–1.93 Å
B ×4 at 0.8284 0.3756 0.1372; neighbours 4 S at 1.90–1.93 Å
B ×4 at 0.9974 0.2741 0.2442; neighbours 4 S at 1.87–1.94 Å
B ×4 at 0.9991 0.4746 0.2521; neighbours 4 S at 1.87–1.94 Å
B ×4 at 0.1722 0.3750 0.3636; neighbours 4 S at 1.90–1.94 Å
B ×4 at 0.7775 0.4729 0.9200; neighbours 4 S at 1.91–1.94 Å
B ×4 at 0.4437 0.1244 0.5204; neighbours 4 S at 1.90–1.94 Å
B ×4 at 0.6077 0.2227 0.6336; neighbours 4 S at 1.91–1.93 Å
B ×4 at 0.9113 0.0734 0.7467; neighbours 4 S at 1.90–1.94 Å
B ×4 at 0.0848 0.1711 0.9291; neighbours 4 S at 1.91–1.95 Å
B ×4 at 0.0912 0.0768 0.7547; neighbours 4 S at 1.90–1.94 Å
B ×4 at 0.9144 0.1734 0.5784; neighbours 4 S at 1.91–1.94 Å
B ×4 at 0.3899 0.2249 0.8631; neighbours 4 S at 1.91–1.93 Å
B ×4 at 0.5575 0.1285 0.9792; neighbours 4 S at 1.90–1.94 Å
S ×4 at 0.9420 0.4255 0.3142; neighbours 3 B at 1.93 Å
S ×4 at 0.1183 0.3211 0.4244; neighbours 3 B at 1.93 Å
S ×4 at 0.7097 0.4232 0.9658; neighbours 2 B at 1.90–1.94 Å, 2 Li at 2.57–2.60 Å
S ×4 at 0.2892 0.4246 0.5323; neighbours 2 B at 1.90–1.93 Å, 2 Li at 2.58–2.74 Å
S ×4 at 0.8802 0.3239 0.0708; neighbours 3 B at 1.93–1.94 Å, 1 Li at 2.75 Å
S ×4 at 0.0447 0.2235 0.1768; neighbours 2 B at 1.87–1.91 Å, 2 Li at 2.44–2.68 Å
S ×4 at 0.0589 0.4274 0.1906; neighbours 3 B at 1.93 Å
S ×4 at 0.7291 0.1746 0.8054; neighbours 2 B at 1.90–1.92 Å, 2 Li at 2.47–2.63 Å
S ×4 at 0.3284 0.0755 0.3493; neighbours 2 B at 1.90–1.92 Å, 2 Li at 2.49–2.57 Å
S ×4 at 0.4970 0.1725 0.4549; neighbours 2 B at 1.90–1.93 Å, 2 Li at 2.58–2.63 Å
S ×4 at 0.8236 0.0243 0.7586; neighbours 2 B at 1.93 Å, 2 Li at 2.52–2.66 Å
S ×4 at 0.9958 0.1210 0.9350; neighbours 2 B at 1.92–1.94 Å, 2 Li at 2.54–2.65 Å
S ×4 at 0.1847 0.2233 0.1105; neighbours 2 B at 1.93 Å, 3 Li at 2.50–2.91 Å
S ×4 at 0.6108 0.0254 0.4159; neighbours 2 B at 1.87–1.91 Å, 2 Li at 2.43–2.46 Å
S ×4 at 0.0055 0.0222 0.7559; neighbours 2 B at 1.90 Å, 1 Li at 2.50 Å
S ×4 at 0.1865 0.1254 0.9397; neighbours 2 B at 1.92 Å, 3 Li at 2.53–2.75 Å
S ×4 at 0.8149 0.1225 0.5629; neighbours 2 B at 1.92–1.93 Å, 2 Li at 2.47–2.66 Å
S ×4 at 0.9954 0.2251 0.7553; neighbours 2 B at 1.91 Å, 2 Li at 2.50–2.80 Å
S ×4 at 0.3851 0.0254 0.0906; neighbours 2 B at 1.87–1.91 Å, 2 Li at 2.44–2.63 Å
S ×4 at 0.1768 0.0257 0.7415; neighbours 2 B at 1.94 Å, 3 Li at 2.52–2.86 Å
S ×4 at 0.0043 0.1263 0.5701; neighbours 2 B at 1.92 Å, 2 Li at 2.45–2.60 Å
S ×4 at 0.8154 0.2218 0.3911; neighbours 2 B at 1.93 Å, 2 Li at 2.43–2.77 Å
S ×4 at 0.5069 0.1786 0.0466; neighbours 2 B at 1.90–1.93 Å, 2 Li at 2.57–2.72 Å
S ×4 at 0.6733 0.0797 0.1510; neighbours 2 B at 1.90–1.92 Å, 2 Li at 2.44–2.48 Å
S ×4 at 0.2729 0.1725 0.6999; neighbours 2 B at 1.90 Å, 2 Li at 2.40–2.50 Å
S ×4 at 0.9421 0.2230 0.3001; neighbours 2 B at 1.88–1.91 Å, 2 Li at 2.39–2.47 Å
Volume 405.4 Å³ per formula unit, formation energy -22.40 eV per formula unit

Na10La4Ga4Si5S7O48
Space group P1 (No. 1), 234 atoms in the conventional cell
Cell: a = 9.065 Å, b = 15.152 Å, c = 22.434 Å, α = 92.70 °, β = 90.05 °, γ = 90.24 °
Na: neighbours 5 to 9 O at 2.11–3.05 Å
La: neighbours 7 to 9 O at 2.21–3.39 Å
Ga: neighbours 4 to 6 O at 1.78–2.27 Å
Si: neighbours 4 O at 1.60–1.67 Å
S: neighbours 4 O at 1.44–1.53 Å
O: neighbours 0 to 1 S at 1.44–1.53 Å, 0 to 3 Na at 2.11–3.05 Å, 0 to 1 Ga at 1.78–2.27 Å, 0 to 1 Si at 1.60–1.67 Å, 0 to 2 La at 2.21–3.39 Å
Volume 1026.0 Å³ per formula unit, formation energy -189.00 eV per formula unit

Mg6WCo
Space group Amm2 (No. 38), 16 atoms in the conventional cell
Cell: a = 4.688 Å, b = 5.836 Å, c = 10.766 Å
Mg ×4 at 0.5000 0.7380 0.0825; neighbours 2 Co at 2.73–3.39 Å, 8 Mg at 2.78–3.09 Å, 2 W at 2.97 Å
Mg ×2 at 0.5000 0.0000 0.3256; neighbours 10 Mg at 2.88–3.09 Å, 2 Co at 2.93 Å
Mg ×4 at 0.0000 0.2561 0.4233; neighbours 8 Mg at 2.85–3.10 Å, 2 W at 2.88–3.25 Å, 2 Co at 3.04 Å
Mg ×2 at 0.0000 0.0000 0.1705; neighbours 10 Mg at 2.88–3.10 Å, 2 W at 2.93 Å
Co ×2 at 0.5000 0.5000 0.3011; neighbours 2 W at 2.63 Å, 10 Mg at 2.73–3.39 Å
W ×2 at 0.0000 0.5000 0.1912; neighbours 2 Co at 2.63 Å, 10 Mg at 2.88–3.25 Å
Volume 147.3 Å³ per formula unit, formation energy 2.64 eV per formula unit